Relaxed crystal structure (computed, from a machine-learned potential, ±0.7 kcal/mol per atom)

TiO2
Space group P1 (No. 1), 48 atoms in the conventional cell
Cell: a = 5.394 Å, b = 5.396 Å, c = 19.131 Å, α = 89.57 °, β = 89.46 °, γ = 66.54 °
Ti ×1; neighbours 6 O at 1.80–2.21 Å, 1 Ti at 2.81 Å
Ti ×1; neighbours 6 O at 1.81–2.14 Å
Ti ×1; neighbours 6 O at 1.77–2.19 Å, 1 Ti at 2.81 Å
Ti ×1; neighbours 6 O at 1.89–2.07 Å
Ti ×1; neighbours 6 O at 1.83–2.06 Å
Ti ×1; neighbours 6 O at 1.81–2.31 Å
Ti ×1; neighbours 6 O at 1.92–2.00 Å
Ti ×1; neighbours 6 O at 1.86–2.07 Å
Ti ×1; neighbours 6 O at 1.90–2.00 Å
Ti ×1; neighbours 6 O at 1.90–2.05 Å
Ti ×1; neighbours 6 O at 1.90–2.02 Å
Ti ×1; neighbours 6 O at 1.80–2.09 Å, 1 Ti at 2.78 Å
Ti ×1; neighbours 6 O at 1.81–2.11 Å, 1 Ti at 2.78 Å
Ti ×1; neighbours 6 O at 1.83–2.13 Å
Ti ×1; neighbours 6 O at 1.84–2.20 Å
Ti ×1; neighbours 6 O at 1.79–2.30 Å
O ×1; neighbours 3 Ti at 1.87–2.10 Å
O ×1; neighbours 2 Ti at 1.77–1.85 Å
O ×1; neighbours 3 Ti at 1.80–2.20 Å
O ×1; neighbours 3 Ti at 1.86–2.00 Å
O ×1; neighbours 4 Ti at 1.97–2.31 Å
O ×1; neighbours 3 Ti at 1.86–2.09 Å
O ×1; neighbours 3 Ti at 1.85–2.21 Å
O ×1; neighbours 3 Ti at 1.89–2.07 Å
O ×1; neighbours 3 Ti at 1.83–2.14 Å
O ×1; neighbours 3 Ti at 1.79–2.19 Å
O ×1; neighbours 3 Ti at 1.81–2.04 Å
O ×1; neighbours 3 Ti at 1.88–2.11 Å
O ×1; neighbours 3 Ti at 1.92–1.97 Å
O ×1; neighbours 3 Ti at 1.89–2.05 Å
O ×1; neighbours 3 Ti at 1.90–2.06 Å
O ×1; neighbours 3 Ti at 1.94 Å
O ×1; neighbours 3 Ti at 1.94–1.97 Å
O ×1; neighbours 3 Ti at 1.81–2.07 Å
O ×1; neighbours 3 Ti at 1.89–1.98 Å
O ×1; neighbours 3 Ti at 1.91–2.04 Å
O ×1; neighbours 3 Ti at 1.90–2.13 Å
O ×1; neighbours 3 Ti at 1.92–1.99 Å
O ×1; neighbours 3 Ti at 1.92–2.00 Å
O ×1; neighbours 2 Ti at 1.80 Å
O ×1; neighbours 3 Ti at 1.90–1.99 Å
O ×1; neighbours 3 Ti at 1.93–1.96 Å
O ×1; neighbours 3 Ti at 1.92–2.00 Å
O ×1; neighbours 3 Ti at 1.92–2.02 Å
O ×1; neighbours 4 Ti at 1.97–2.30 Å
O ×1; neighbours 3 Ti at 1.84–2.11 Å
O ×1; neighbours 3 Ti at 1.83–2.06 Å
O ×1; neighbours 3 Ti at 1.88–2.09 Å
Volume 31.9 Å³ per formula unit, formation energy -222 kcal/mol